# Crystal structures (calculated, machine-learned potential, ±0.05 eV per atom)

### Mg2Ce
Space group P6_3/mmc (No. 194), 6 atoms in the conventional cell
Cell: a = 3.207 Å, c = 16.988 Å
Ce ×2 at 0.6667 0.3333 0.2500; neighbours 6 Ce at 3.21 Å, 6 Mg at 3.47 Å
Mg ×4 at 0.3333 0.6667 0.4228; neighbours 9 Mg at 3.21 Å, 3 Ce at 3.47 Å
Volume 75.6 Å³ per formula unit, formation energy -0.15 eV per formula unit

### MgCe3
Space group Imm2 (No. 44), 8 atoms in the conventional cell
Cell: a = 3.519 Å, b = 11.523 Å, c = 5.988 Å
Ce ×2 at 0.5000 0.5000 0.1457; neighbours 4 Mg at 3.38–3.57 Å, 14 Ce at 3.48–4.95 Å
Ce ×4 at 0.5000 0.7350 0.5111; neighbours 3 Mg at 3.36–3.69 Å, 12 Ce at 3.48–4.95 Å
Mg ×2 at 0.0000 0.5000 0.6644; neighbours 10 Ce at 3.36–3.69 Å, 2 Mg at 3.52 Å
Volume 121.4 Å³ per formula unit, formation energy -0.08 eV per formula unit

### Mg2Ce
Space group P6/mmm (No. 191), 3 atoms in the conventional cell
Cell: a = 5.306 Å, c = 3.322 Å
Ce ×1 at 0.0000 0.0000 0.5000; neighbours 2 Ce at 3.32 Å, 12 Mg at 3.48 Å
Mg ×2 at 0.3333 0.6667 0.0000; neighbours 5 Mg at 3.06–3.32 Å, 6 Ce at 3.48 Å
Volume 81.0 Å³ per formula unit, formation energy -0.32 eV per formula unit
Same arrangement of atoms: Mg2La, Mg2Y, Mg2Ho

### MgCe
Space group P4/nmm (No. 129), 4 atoms in the conventional cell, origin choice 2
Cell: a = 3.355 Å, c = 9.738 Å
Ce ×2 at 0.7500 0.7500 0.8588; neighbours 12 Ce at 3.35–4.74 Å, 4 Mg at 3.43 Å
Mg ×2 at 0.7500 0.7500 0.3954; neighbours 8 Mg at 3.13–3.35 Å, 4 Ce at 3.43 Å
Volume 54.8 Å³ per formula unit, formation energy -0.10 eV per formula unit
Same arrangement of atoms: TaPd